Relaxed crystal structures (computed, ±5 kJ/mol per atom)

Rb4Na2Mn2H12C10N11O6
Space group Aem2 (No. 39), 188 atoms in the conventional cell
Cell: a = 8.939 Å, b = 17.020 Å, c = 16.601 Å
Rb ×4 at 0.0340 0.2500 0.9487; neighbours 8 N at 2.88–3.58 Å
Rb ×4 at 0.4595 0.2500 0.5534; neighbours 9 N at 2.93–3.75 Å
Rb ×8 at 0.2450 0.0189 0.7492; neighbours 2 O at 2.88 Å, 6 N at 3.15–3.48 Å
Na ×8 at 0.2475 0.4992 0.5001; neighbours 4 O at 2.33–2.47 Å, 2 N at 2.47 Å
Mn ×4 at 0.0885 0.2500 0.7016; neighbours 1 N at 1.64 Å, 5 C at 1.97–2.08 Å
Mn ×4 at 0.4208 0.2500 0.8009; neighbours 1 N at 1.76 Å, 5 C at 1.99–2.01 Å
H ×8 at 0.0115 0.9558 0.9000; neighbours 1 O at 0.97 Å
H ×8 at 0.4888 0.9560 0.5971; neighbours 1 O at 0.97 Å
H ×8 at 0.0463 0.5804 0.5991; neighbours 1 O at 0.97 Å
H ×8 at 0.4488 0.5804 0.9002; neighbours 1 O at 0.97 Å
H ×8 at 0.1952 0.6189 0.6192; neighbours 1 O at 0.97 Å
H ×8 at 0.2986 0.6174 0.8793; neighbours 1 O at 0.97 Å
C ×4 at 0.8834 0.2500 0.6420; neighbours 1 N at 1.17 Å, 1 Mn at 2.08 Å
C ×4 at 0.6171 0.2500 0.8604; neighbours 1 N at 1.17 Å, 1 Mn at 2.01 Å
C ×8 at 0.0053 0.1667 0.7709; neighbours 1 N at 1.17 Å, 1 Mn at 1.97 Å
C ×8 at 0.4969 0.1648 0.7296; neighbours 1 N at 1.17 Å, 1 Mn at 1.99 Å
C ×8 at 0.1460 0.3310 0.6224; neighbours 1 N at 1.17 Å, 1 Mn at 1.97 Å
C ×8 at 0.3541 0.3313 0.8796; neighbours 1 N at 1.17 Å, 1 Mn at 1.99 Å
N ×4 at 0.2495 0.2500 0.7488; neighbours 2 Mn at 1.64–1.76 Å, 1 Rb at 3.75 Å
N ×4 at 0.7743 0.2500 0.6031; neighbours 1 C at 1.17 Å, 2 Rb at 2.93–3.08 Å
N ×4 at 0.7249 0.2500 0.9003; neighbours 1 C at 1.17 Å, 2 Rb at 2.88–3.03 Å
N ×8 at 0.9664 0.1156 0.8132; neighbours 1 C at 1.17 Å, 3 Rb at 3.15–3.26 Å
N ×8 at 0.5325 0.1135 0.6869; neighbours 1 C at 1.17 Å, 3 Rb at 3.18–3.28 Å
N ×8 at 0.1779 0.3791 0.5749; neighbours 1 C at 1.17 Å, 1 Na at 2.47 Å, 3 Rb at 3.36–3.58 Å
N ×8 at 0.3204 0.3794 0.9266; neighbours 1 C at 1.17 Å, 1 Na at 2.49 Å, 3 Rb at 3.40–3.63 Å
O ×4 at 0.0000 0.0000 0.9368; neighbours 2 H at 0.97 Å, 2 Na at 2.45 Å
O ×4 at 0.5000 0.0000 0.5602; neighbours 2 H at 0.97 Å, 2 Na at 2.47 Å
O ×8 at 0.1502 0.5681 0.6092; neighbours 2 H at 0.97 Å, 1 Na at 2.33 Å, 1 Rb at 2.88 Å
O ×8 at 0.3457 0.5671 0.8892; neighbours 2 H at 0.97 Å, 1 Na at 2.33 Å, 1 Rb at 2.89 Å
Volume 631.4 Å³ per formula unit, formation energy -2625 kJ/mol

NaMnH6C3N3S3O3
Space group P-3 (No. 147), 40 atoms in the conventional cell
Cell: a = 10.046 Å, c = 6.241 Å
Na ×1 at 0.0000 0.0000 0.5000; neighbours 6 O at 2.35 Å
Na ×1 at 0.0000 0.0000 0.0000; neighbours 6 O at 2.41 Å
Mn ×2 at 0.3333 0.6667 0.4576; neighbours 3 N at 2.15 Å, 3 S at 2.70 Å
H ×6 at 0.1035 0.2928 0.7391; neighbours 1 O at 0.96 Å
H ×6 at 0.9275 0.1948 0.7591; neighbours 1 O at 0.97 Å
C ×6 at 0.5811 0.9756 0.7176; neighbours 1 N at 1.17 Å, 1 S at 1.64 Å
S ×6 at 0.6791 0.1429 0.8375; neighbours 1 C at 1.64 Å, 1 Mn at 2.70 Å
N ×6 at 0.5120 0.8557 0.6333; neighbours 1 C at 1.17 Å, 1 Mn at 2.15 Å
O ×6 at 0.0200 0.1879 0.7434; neighbours 2 H at 0.96 Å, 2 Na at 2.35–2.41 Å
Volume 272.7 Å³ per formula unit, formation energy -1209 kJ/mol

MnH9C4NO6
Space group P2_1/c (No. 14), 84 atoms in the conventional cell
Cell: a = 8.253 Å, b = 8.415 Å, c = 14.022 Å, β = 122.60 °
Mn ×2 at 0.0000 0.5000 0.5000; neighbours 6 O at 2.17 Å
Mn ×2 at 0.5000 0.5000 0.0000; neighbours 6 O at 2.16–2.21 Å
H ×4 at 0.8946 0.9100 0.2351; neighbours 1 C at 1.08 Å
H ×4 at 0.3102 0.8615 0.8134; neighbours 1 N at 1.03 Å
H ×4 at 0.8507 0.3623 0.8262; neighbours 1 N at 1.04 Å
H ×4 at 0.1670 0.1479 0.6662; neighbours 1 C at 1.09 Å
H ×4 at 0.6548 0.6483 0.6861; neighbours 1 C at 1.09 Å
H ×4 at 0.7474 0.2203 0.4676; neighbours 1 C at 1.10 Å
H ×4 at 0.8099 0.0082 0.7447; neighbours 1 C at 1.10 Å
H ×4 at 0.3115 0.2884 0.5270; neighbours 1 C at 1.10 Å
H ×4 at 0.6257 0.0788 0.2770; neighbours 1 N at 1.03 Å
C ×4 at 0.2172 0.4109 0.2465; neighbours 3 H at 1.08 Å, 1 N at 1.48 Å
C ×4 at 0.2503 0.7168 0.4631; neighbours 1 H at 1.10 Å, 2 O at 1.25 Å
C ×4 at 0.1863 0.2830 0.9667; neighbours 1 H at 1.10 Å, 2 O at 1.25 Å
C ×4 at 0.3135 0.0160 0.2477; neighbours 1 H at 1.10 Å, 2 O at 1.25 Å
N ×4 at 0.7338 0.4224 0.7609; neighbours 3 H at 1.03 Å, 1 C at 1.48 Å
O ×4 at 0.5246 0.9640 0.6619; neighbours 1 C at 1.26 Å, 1 Mn at 2.19 Å
O ×4 at 0.3632 0.7664 0.4348; neighbours 1 C at 1.26 Å, 1 Mn at 2.21 Å
O ×4 at 0.2129 0.4099 0.9306; neighbours 1 C at 1.25 Å, 1 Mn at 2.16 Å
O ×4 at 0.0222 0.2310 0.9378; neighbours 1 C at 1.26 Å, 1 Mn at 2.18 Å
O ×4 at 0.7137 0.5234 0.3491; neighbours 1 C at 1.25 Å, 1 Mn at 2.17 Å
O ×4 at 0.8628 0.1024 0.0822; neighbours 1 C at 1.25 Å, 1 Mn at 2.18 Å
Volume 205.1 Å³ per formula unit, formation energy -1786 kJ/mol

MnH7C3NO6
Space group P6_3 (No. 173), 108 atoms in the conventional cell
Cell: a = 12.601 Å, c = 8.552 Å
Mn ×6 at 0.3355 0.3304 0.5876; neighbours 6 O at 2.17–2.19 Å
H ×6 at 0.2799 0.1558 0.3045; neighbours 1 C at 1.10 Å
H ×6 at 0.5045 0.4533 0.2986; neighbours 1 C at 1.10 Å
H ×6 at 0.1663 0.3829 0.3853; neighbours 1 C at 1.10 Å
H ×6 at 0.5788 0.3050 0.4991; neighbours 1 N at 1.03 Å
H ×2 at 0.6667 0.3333 0.6564; neighbours 1 N at 1.01 Å
H ×6 at 0.3574 0.6036 0.4948; neighbours 1 N at 1.04 Å
H ×2 at 0.3333 0.6667 0.6522; neighbours 1 N at 1.02 Å
H ×6 at 0.0268 0.0877 0.1808; neighbours 1 N at 1.04 Å
H ×2 at 0.0000 0.0000 0.0235; neighbours 1 N at 1.01 Å
C ×6 at 0.3780 0.1908 0.3235; neighbours 1 H at 1.10 Å, 2 O at 1.25 Å
C ×6 at 0.4685 0.5151 0.3208; neighbours 1 H at 1.10 Å, 2 O at 1.25 Å
C ×6 at 0.1350 0.2863 0.3604; neighbours 1 H at 1.10 Å, 2 O at 1.25 Å
N ×2 at 0.6667 0.3333 0.5378; neighbours 4 H at 1.01–1.03 Å
N ×2 at 0.3333 0.6667 0.5335; neighbours 4 H at 1.02–1.04 Å
N ×2 at 0.0000 0.0000 0.1422; neighbours 4 H at 1.01–1.04 Å
O ×6 at 0.4265 0.2613 0.4389; neighbours 1 C at 1.26 Å, 1 Mn at 2.17 Å
O ×6 at 0.4341 0.1592 0.2309; neighbours 1 C at 1.25 Å, 1 Mn at 2.19 Å
O ×6 at 0.3982 0.4912 0.4368; neighbours 1 C at 1.26 Å, 1 Mn at 2.19 Å
O ×6 at 0.5003 0.6046 0.2312; neighbours 1 C at 1.25 Å, 1 Mn at 2.18 Å
O ×6 at 0.1678 0.2293 0.4500; neighbours 1 C at 1.25 Å, 1 Mn at 2.19 Å
O ×6 at 0.0681 0.2404 0.2415; neighbours 1 C at 1.26 Å, 1 Mn at 2.18 Å
Volume 196.0 Å³ per formula unit, formation energy -1756 kJ/mol
Same arrangement of atoms: FeH7C3NO6, NiH7C3NO6, MgH7C3NO6, ZnH7C3NO6

MnH14C8N2O6
Space group Pbcn (No. 60), 124 atoms in the conventional cell
Cell: a = 15.099 Å, b = 7.730 Å, c = 10.144 Å
Mn ×4 at 0.5000 0.3392 0.2500; neighbours 6 O at 2.17–2.18 Å
H ×8 at 0.4224 0.0220 0.3780; neighbours 1 C at 1.09 Å
H ×8 at 0.3568 0.7938 0.4518; neighbours 1 C at 1.09 Å
H ×8 at 0.2473 0.7645 0.3910; neighbours 1 C at 1.09 Å
H ×8 at 0.3359 0.6381 0.3262; neighbours 1 C at 1.09 Å
H ×8 at 0.3160 0.7706 0.0842; neighbours 1 C at 1.09 Å
H ×8 at 0.2163 0.8420 0.1621; neighbours 1 C at 1.09 Å
H ×8 at 0.2877 0.9945 0.0859; neighbours 1 C at 1.09 Å
C ×8 at 0.4570 0.4502 0.5190; neighbours 2 O at 1.25 Å, 1 C at 1.56 Å
C ×8 at 0.3907 0.0204 0.2810; neighbours 1 H at 1.09 Å, 1 O at 1.25 Å, 1 N at 1.32 Å
C ×8 at 0.3173 0.7647 0.3647; neighbours 3 H at 1.09 Å, 1 N at 1.45 Å
C ×8 at 0.2850 0.8740 0.1407; neighbours 3 H at 1.09 Å, 1 N at 1.45 Å
N ×8 at 0.3324 0.8952 0.2643; neighbours 3 C at 1.32–1.45 Å
O ×8 at 0.4246 0.3528 0.4327; neighbours 1 C at 1.25 Å, 1 Mn at 2.18 Å
O ×8 at 0.4270 0.4754 0.6324; neighbours 1 C at 1.25 Å, 1 Mn at 2.17 Å
O ×8 at 0.4091 0.1313 0.1956; neighbours 1 C at 1.25 Å, 1 Mn at 2.18 Å
Volume 296.0 Å³ per formula unit, formation energy -1775 kJ/mol

MnH3C2N9O
Space group P2_1/c (No. 14), 64 atoms in the conventional cell
Cell: a = 6.314 Å, b = 9.736 Å, c = 11.727 Å, β = 116.71 °
Mn ×4 at 0.6658 0.8359 0.6320; neighbours 1 O at 2.19 Å, 5 N at 2.25–2.30 Å
H ×4 at 0.8804 0.0222 0.1268; neighbours 1 N at 1.02 Å
H ×4 at 0.7554 0.6331 0.9270; neighbours 1 O at 0.98 Å
H ×4 at 0.8030 0.7844 0.9677; neighbours 1 O at 0.98 Å
C ×4 at 0.1864 0.7723 0.8919; neighbours 3 N at 1.33–1.36 Å
C ×4 at 0.6616 0.0621 0.9383; neighbours 3 N at 1.33–1.37 Å
N ×4 at 0.5044 0.6374 0.6536; neighbours 1 C at 1.34 Å, 1 N at 1.35 Å, 1 Mn at 2.25 Å
N ×4 at 0.0107 0.7382 0.7784; neighbours 1 C at 1.34 Å, 1 N at 1.34 Å, 1 Mn at 2.29 Å
N ×4 at 0.5679 0.5625 0.7606; neighbours 2 N at 1.30–1.35 Å
N ×4 at 0.5521 0.9489 0.7680; neighbours 2 N at 1.30–1.34 Å, 1 Mn at 2.30 Å
N ×4 at 0.6819 0.1636 0.5481; neighbours 1 C at 1.33 Å, 1 N at 1.35 Å, 1 Mn at 2.26 Å
N ×4 at 0.7768 0.0959 0.0647; neighbours 1 H at 1.02 Å, 2 C at 1.36 Å
N ×4 at 0.0400 0.6030 0.7674; neighbours 2 N at 1.29–1.34 Å
N ×4 at 0.7820 0.0591 0.6305; neighbours 2 N at 1.29–1.35 Å, 1 Mn at 2.30 Å
N ×4 at 0.7007 0.9446 0.8934; neighbours 1 C at 1.33 Å, 1 N at 1.34 Å
O ×4 at 0.8277 0.8091 0.5032; neighbours 2 H at 0.98 Å, 1 Mn at 2.19 Å
Volume 161.0 Å³ per formula unit, formation energy -55 kJ/mol